Crystal structures (computed, ±0.03 eV/atom)

### La5Ti5O17
Space group P2_1/c (No. 14), 108 atoms in the conventional cell
Cell: a = 7.831 Å, b = 5.521 Å, c = 31.360 Å, β = 97.20 °
La ×4 at 0.1450 0.0420 0.2958
La ×4 at 0.3562 0.9113 0.7158
La ×4 at 0.7972 0.5033 0.5930
La ×4 at 0.2477 0.4992 0.9962
La ×4 at 0.2922 0.4966 0.5854
Ti ×4 at 0.9544 0.0066 0.4064
Ti ×4 at 0.5475 0.5080 0.0929
Ti ×4 at 0.0903 0.4600 0.6788
Ti ×4 at 0.5853 0.4647 0.6773
Ti ×2 at 0.0000 0.5000 0.5000
Ti ×2 at 0.5000 0.0000 0.0000
O ×4 at 0.5897 0.2026 0.7125
O ×4 at 0.2496 0.9391 0.9987
O ×4 at 0.9967 0.2716 0.4485
O ×4 at 0.9253 0.8081 0.8797
O ×4 at 0.7048 0.4527 0.9092
O ×4 at 0.9808 0.2947 0.8614
O ×4 at 0.4547 0.8042 0.8794
O ×4 at 0.3349 0.5406 0.6692
O ×4 at 0.8363 0.0791 0.1719
O ×4 at 0.3752 0.3148 0.2786
O ×4 at 0.3811 0.2889 0.8626
O ×4 at 0.7910 0.4367 0.0817
O ×4 at 0.0538 0.2818 0.0371
O ×4 at 0.4521 0.2709 0.4491
O ×4 at 0.4832 0.2186 0.5373
O ×4 at 0.0997 0.8236 0.2251
O ×4 at 0.8774 0.8104 0.2915
Volume 336.3 Å³ per formula unit, formation energy -3.622 eV/atom

### La2Ti3O9
Space group P6_3/m (No. 176), 28 atoms in the conventional cell
Cell: a = 6.868 Å, c = 10.531 Å
La ×4 at 0.6667 0.3333 0.4487
Ti ×6 at 0.9152 0.6869 0.7500
O ×6 at 0.9180 0.7116 0.2500
O ×12 at 0.9332 0.5528 0.6097
Volume 215.1 Å³ per formula unit, formation energy -3.395 eV/atom

### La2Ti3VO10
Space group I-4m2 (No. 119), 32 atoms in the conventional cell
Cell: a = 3.891 Å, c = 23.835 Å
La ×4 at 0.0000 0.5000 0.3375
Ti ×4 at 0.0000 0.5000 0.5806
Ti ×2 at 0.0000 0.5000 0.7500
V ×2 at 0.0000 0.0000 0.5000
O ×4 at 0.0000 0.5000 0.5019
O ×4 at 0.0000 0.5000 0.6700
O ×4 at 0.0000 0.0000 0.5884
O ×4 at 0.5000 0.5000 0.5990
O ×4 at 0.0000 0.0000 0.7482
Volume 180.4 Å³ per formula unit, formation energy -3.346 eV/atom

### LaYTi2O6
Space group Pmc2_1 (No. 26), 20 atoms in the conventional cell
Cell: a = 7.723 Å, b = 5.435 Å, c = 5.707 Å
La ×2 at 0.0000 0.2333 0.4375
Y ×2 at 0.5000 0.2679 0.5758
Ti ×4 at 0.2576 0.7529 0.5016
O ×2 at 0.5000 0.1278 0.9610
O ×2 at 0.0000 0.3363 0.0164
O ×4 at 0.3107 0.5508 0.8086
O ×4 at 0.7896 0.9449 0.1944
Volume 119.8 Å³ per formula unit, formation energy -3.545 eV/atom